# Relaxed crystal structures (computed, ±0.05 eV per atom)

LiLaW2O8
Space group P-1 (No. 2), 24 atoms in the conventional cell
Cell: a = 7.105 Å, b = 7.362 Å, c = 7.547 Å, α = 114.11 °, β = 115.80 °, γ = 90.81 °
Li ×2 at 0.2608 0.6744 0.0108
La ×2 at 0.1817 0.2852 0.4548
W ×2 at 0.2551 0.2946 0.0241
W ×2 at 0.6429 0.1007 0.2821
O ×2 at 0.1818 0.3662 0.8084
O ×2 at 0.4392 0.5338 0.2466
O ×2 at 0.8610 0.0071 0.1970
O ×2 at 0.7022 0.0120 0.4786
O ×2 at 0.1808 0.6471 0.5670
O ×2 at 0.4837 0.8262 0.0096
O ×2 at 0.0354 0.3017 0.0821
O ×2 at 0.3828 0.1687 0.2521
Volume 157.7 Å³ per formula unit, formation energy -32.44 eV per formula unit

Li2Ni3OF6
Space group P-1 (No. 2), 24 atoms in the conventional cell
Cell: a = 5.893 Å, b = 6.436 Å, c = 7.745 Å, α = 66.88 °, β = 69.58 °, γ = 79.52 °
Li ×2 at 0.3166 0.8535 0.4695
Li ×2 at 0.1218 0.3122 0.0610
Ni ×2 at 0.7814 0.5709 0.6551
Ni ×2 at 0.9253 0.8396 0.2208
Ni ×2 at 0.3551 0.7278 0.9301
O ×2 at 0.9316 0.4152 0.8649
F ×2 at 0.0938 0.7048 0.4355
F ×2 at 0.4647 0.4392 0.8655
F ×2 at 0.6286 0.7191 0.4417
F ×2 at 0.7748 0.9879 0.0008
F ×2 at 0.1760 0.8677 0.7273
F ×2 at 0.3288 0.1529 0.2690
Volume 126.4 Å³ per formula unit, formation energy -27.93 eV per formula unit

Rb2ZrN2
Space group P-3m1 (No. 164), 5 atoms in the conventional cell
Cell: a = 3.396 Å, c = 10.957 Å
Rb ×2 at 0.6667 0.3333 0.7801
Zr ×1 at 0.0000 0.0000 0.5000
N ×2 at 0.6667 0.3333 0.3964
Volume 109.4 Å³ per formula unit, formation energy -2.58 eV per formula unit
Same arrangement of atoms: K2TiN2

# Relaxed crystal structures (±5 kJ/mol per atom)

### BaEuYWO6
Space group P-1 (No. 2), 20 atoms in the conventional cell
Cell: a = 5.844 Å, b = 5.846 Å, c = 8.330 Å, α = 89.63 °, β = 89.93 °, γ = 89.73 °
Ba ×2 at 0.0120 0.0050 0.7519; neighbours 12 O at 2.74–3.45 Å
Eu ×2 at 0.5185 0.5063 0.7489; neighbours 12 O at 2.55–3.30 Å
Y ×1 at 0.5000 0.0000 0.0000; neighbours 6 O at 2.18–2.26 Å
Y ×1 at 0.0000 0.5000 0.5000; neighbours 6 O at 2.21–2.25 Å
W ×1 at 0.0000 0.5000 0.0000; neighbours 6 O at 1.94–2.00 Å
W ×1 at 0.5000 0.0000 0.5000; neighbours 6 O at 1.93–2.00 Å
O ×2 at 0.7862 0.2388 0.9904; neighbours 1 W at 1.98 Å, 1 Y at 2.18 Å, 2 Ba at 2.75–2.83 Å, 2 Eu at 2.98–3.18 Å
O ×2 at 0.7000 0.7267 0.4618; neighbours 1 W at 2.00 Å, 1 Y at 2.21 Å, 2 Eu at 2.57–2.91 Å, 2 Ba at 2.91–3.45 Å
O ×2 at 0.7402 0.7003 0.0379; neighbours 1 W at 1.94 Å, 1 Y at 2.26 Å, 2 Eu at 2.62–2.97 Å, 2 Ba at 2.86–3.37 Å
O ×2 at 0.7606 0.2008 0.5103; neighbours 1 W at 1.93 Å, 1 Y at 2.25 Å, 2 Ba at 2.74–2.83 Å, 2 Eu at 3.03–3.19 Å
O ×2 at 0.5226 0.9427 0.7366; neighbours 1 W at 2.00 Å, 1 Y at 2.23 Å, 2 Eu at 2.55–3.30 Å, 2 Ba at 2.89–3.01 Å
O ×2 at 0.9584 0.5367 0.7633; neighbours 1 W at 2.00 Å, 1 Y at 2.22 Å, 2 Eu at 2.58–3.28 Å, 2 Ba at 2.76–3.13 Å
Volume 142.3 Å³ per formula unit, formation energy -3020 kJ/mol

### Al2H3PO7
Space group C2/m (No. 12), 52 atoms in the conventional cell
Cell: a = 13.109 Å, b = 7.987 Å, c = 5.053 Å, β = 112.32 °
Al ×4 at 0.0000 0.8011 0.0000; neighbours 6 O at 1.83–1.98 Å
Al ×4 at 0.3128 0.5000 0.0266; neighbours 5 O at 1.75–2.03 Å
P ×4 at 0.1490 0.5000 0.3779; neighbours 4 O at 1.52–1.53 Å
H ×4 at 0.3690 0.5000 0.6028; neighbours 1 O at 0.97 Å
H ×8 at 0.8961 0.7503 0.3215; neighbours 1 O at 0.96 Å
O ×4 at 0.2451 0.5000 0.2769; neighbours 1 P at 1.53 Å, 1 Al at 1.80 Å
O ×4 at 0.1967 0.5000 0.7061; neighbours 1 P at 1.53 Å, 1 Al at 1.75 Å
O ×8 at 0.0799 0.3423 0.2859; neighbours 1 P at 1.52 Å, 1 Al at 1.83 Å
O ×4 at 0.4137 0.5000 0.8058; neighbours 1 H at 0.97 Å, 3 Al at 1.98–2.03 Å
O ×8 at 0.8948 0.8188 0.1630; neighbours 1 H at 0.96 Å, 2 Al at 1.78–1.86 Å
Volume 122.3 Å³ per formula unit, formation energy -3112 kJ/mol

### NaCaAl3Si3O12
Space group P1 (No. 1), 80 atoms in the conventional cell
Cell: a = 12.016 Å, b = 12.411 Å, c = 12.414 Å, α = 89.19 °, β = 89.33 °, γ = 89.85 °
Na: neighbours 4 to 6 O at 2.21–2.93 Å
Ca: neighbours 5 O at 2.18–3.06 Å
Al: neighbours 4 O at 1.67–1.83 Å
Si: neighbours 4 O at 1.56–1.66 Å
O: neighbours 0 to 2 Si at 1.56–1.66 Å, 0 to 2 Al at 1.67–1.83 Å, 0 to 2 Na at 2.21–2.93 Å, 0 to 2 Ca at 2.18–3.06 Å
Volume 462.7 Å³ per formula unit, formation energy -6122 kJ/mol

### BaSrNbSbO6
Space group P1 (No. 1), 20 atoms in the conventional cell
Cell: a = 5.935 Å, b = 6.198 Å, c = 8.305 Å, α = 92.40 °, β = 90.01 °, γ = 90.47 °
Ba ×1 at 0.9832 0.0307 0.2446; neighbours 12 O at 2.60–3.62 Å
Ba ×1 at 0.0498 0.0462 0.7342; neighbours 8 O at 2.57–3.50 Å
Sr ×1 at 0.4739 0.4755 0.2608; neighbours 10 O at 2.51–3.27 Å
Sr ×1 at 0.5522 0.4631 0.7606; neighbours 7 O at 2.43–3.09 Å
Nb ×1 at 0.5015 0.9648 0.9948; neighbours 6 O at 1.85–2.21 Å
Nb ×1 at 0.0008 0.5339 0.5046; neighbours 6 O at 1.85–2.21 Å
Sb ×1 at 0.9989 0.5361 0.0204; neighbours 3 O at 1.97–2.00 Å
Sb ×1 at 0.5028 0.9636 0.4799; neighbours 3 O at 1.96–2.00 Å
O ×1 at 0.7707 0.1174 0.9663; neighbours 1 Nb at 1.87 Å, 2 Ba at 2.57–2.71 Å, 1 Sr at 3.09 Å
O ×1 at 0.2635 0.3770 0.5444; neighbours 1 Nb at 1.88 Å, 2 Sr at 2.52–2.75 Å, 2 Ba at 2.92–3.62 Å
O ×1 at 0.2252 0.7639 0.0680; neighbours 1 Sb at 1.97 Å, 1 Nb at 2.15 Å, 2 Ba at 2.60–3.50 Å, 1 Sr at 2.87 Å
O ×1 at 0.7190 0.7339 0.4245; neighbours 1 Sb at 1.96 Å, 1 Nb at 2.21 Å, 1 Sr at 2.51 Å, 1 Ba at 2.87 Å
O ×1 at 0.3253 0.2133 0.9692; neighbours 1 Nb at 1.89 Å, 2 Ba at 2.71–3.29 Å, 2 Sr at 2.72–2.99 Å
O ×1 at 0.8033 0.2951 0.5182; neighbours 1 Nb at 1.89 Å, 2 Sr at 2.69–3.14 Å, 2 Ba at 2.83–2.95 Å
O ×1 at 0.7054 0.6865 0.0566; neighbours 1 Sb at 2.00 Å, 1 Nb at 2.19 Å, 2 Sr at 2.58–2.91 Å, 1 Ba at 3.06 Å
O ×1 at 0.2146 0.7970 0.4493; neighbours 1 Sb at 2.00 Å, 1 Nb at 2.12 Å, 2 Ba at 2.67–2.94 Å, 1 Sr at 2.93 Å
O ×1 at 0.0241 0.4550 0.2488; neighbours 1 Sb at 1.99 Å, 1 Nb at 2.16 Å, 2 Ba at 2.64–3.58 Å, 2 Sr at 2.67–3.27 Å
O ×1 at 0.5010 0.0605 0.2541; neighbours 1 Sb at 1.99 Å, 1 Nb at 2.21 Å, 1 Sr at 2.58 Å, 2 Ba at 2.87–3.08 Å
O ×1 at 0.9334 0.6457 0.7088; neighbours 1 Nb at 1.85 Å, 1 Sr at 2.57 Å, 1 Ba at 2.57 Å
O ×1 at 0.4515 0.8410 0.7918; neighbours 1 Nb at 1.85 Å, 1 Sr at 2.43 Å, 1 Ba at 2.76 Å
Volume 152.6 Å³ per formula unit, formation energy -2655 kJ/mol

### K2CuSi4O10
Space group P2_1/m (No. 11), 68 atoms in the conventional cell
Cell: a = 11.009 Å, b = 8.185 Å, c = 11.259 Å, β = 110.97 °
K ×2 at 0.5829 0.2500 0.0868; neighbours 9 O at 2.73–3.00 Å
K ×2 at 0.9438 0.7500 0.5573; neighbours 9 O at 2.68–3.03 Å
K ×2 at 0.0237 0.7500 0.9576; neighbours 8 O at 2.78–3.23 Å
K ×2 at 0.4671 0.2500 0.4722; neighbours 9 O at 2.75–3.37 Å
Cu ×4 at 0.2115 0.4948 0.2868; neighbours 4 O at 1.92–1.95 Å
Si ×4 at 0.4875 0.9351 0.2507; neighbours 4 O at 1.58–1.64 Å
Si ×4 at 0.0967 0.4445 0.7623; neighbours 4 O at 1.57–1.65 Å
Si ×4 at 0.7531 0.4415 0.4119; neighbours 4 O at 1.57–1.64 Å
Si ×4 at 0.7264 0.9422 0.9650; neighbours 4 O at 1.58–1.64 Å
O ×4 at 0.2193 0.9938 0.8879; neighbours 2 Si at 1.63 Å, 2 K at 2.89–3.23 Å
O ×4 at 0.0298 0.4568 0.2507; neighbours 1 Si at 1.57 Å, 1 Cu at 1.92 Å, 2 K at 2.68–2.78 Å
O ×4 at 0.6127 0.0576 0.2941; neighbours 2 Si at 1.63 Å, 2 K at 2.74–3.37 Å
O ×2 at 0.0796 0.2500 0.7777; neighbours 2 Si at 1.62 Å
O ×4 at 0.7489 0.5338 0.5326; neighbours 1 Si at 1.57 Å, 1 Cu at 1.94 Å, 2 K at 2.72–2.95 Å
O ×4 at 0.8599 0.9745 0.3604; neighbours 2 Si at 1.63 Å, 2 K at 2.77–3.03 Å
O ×4 at 0.1758 0.0175 0.1047; neighbours 1 Si at 1.58 Å, 1 Cu at 1.95 Å, 2 K at 2.80–2.89 Å
O ×4 at 0.3954 0.9707 0.3274; neighbours 1 Si at 1.58 Å, 1 Cu at 1.93 Å, 2 K at 2.75–2.86 Å
O ×4 at 0.4149 0.5344 0.0975; neighbours 2 Si at 1.64 Å, 2 K at 2.73–3.00 Å
O ×2 at 0.6882 0.7500 0.9642; neighbours 2 Si at 1.63 Å, 1 K at 2.83 Å
O ×2 at 0.4546 0.2500 0.7305; neighbours 2 Si at 1.63 Å, 1 K at 2.96 Å
O ×2 at 0.7958 0.2500 0.4357; neighbours 2 Si at 1.63 Å, 1 K at 2.84 Å
Volume 236.8 Å³ per formula unit, formation energy -4539 kJ/mol

### Mg14SiSn
Space group Amm2 (No. 38), 32 atoms in the conventional cell
Cell: a = 10.140 Å, b = 6.412 Å, c = 10.820 Å
Mg ×2 at 0.0000 0.5000 0.6634; neighbours 12 Mg at 3.11–3.22 Å
Mg ×2 at 0.0000 0.0000 0.6641; neighbours 12 Mg at 3.13–3.21 Å
Mg ×4 at 0.5000 0.2512 0.9118; neighbours 1 Si at 3.04 Å, 8 Mg at 3.08–3.22 Å, 2 Sn at 3.09–3.20 Å
Mg ×4 at 0.0000 0.2482 0.9161; neighbours 12 Mg at 3.11–3.23 Å
Mg ×8 at 0.2598 0.2556 0.0852; neighbours 1 Si at 3.05 Å, 1 Sn at 3.07 Å, 10 Mg at 3.08–3.28 Å
Mg ×4 at 0.2483 0.5000 0.8344; neighbours 11 Mg at 3.12–3.21 Å, 1 Sn at 3.13 Å
Mg ×4 at 0.2548 0.0000 0.8329; neighbours 1 Si at 3.03 Å, 11 Mg at 3.08–3.21 Å
Si ×2 at 0.5000 0.0000 0.6731; neighbours 8 Mg at 3.03–3.05 Å
Sn ×2 at 0.5000 0.5000 0.6669; neighbours 10 Mg at 3.07–3.20 Å
Volume 351.7 Å³ per formula unit, formation energy 20 kJ/mol